# Crystal structures (calculated, from a machine-learned potential, ±0.05 eV/atom)

### ErPdSi
Space group C2/m (No. 12), 12 atoms in the conventional cell
Cell: a = 10.161 Å, b = 4.190 Å, c = 6.841 Å, β = 131.98 °
Er ×4; neighbours 6 Si at 2.96–3.28 Å, 6 Pd at 2.99–3.11 Å, 6 Er at 3.38–4.19 Å
Si ×4; neighbours 1 Si at 2.42 Å, 3 Pd at 2.44–2.63 Å, 6 Er at 2.96–3.28 Å
Pd ×4; neighbours 3 Si at 2.44–2.63 Å, 3 Pd at 2.89–3.44 Å, 6 Er at 2.99–3.11 Å
Volume 54.1 Å³ per formula unit, formation energy -0.994 eV/atom

### Li3VCPO7
Space group P2_1/c (No. 14), 52 atoms in the conventional cell
Cell: a = 9.582 Å, b = 6.385 Å, c = 9.405 Å, β = 117.22 °
Li ×4; neighbours 4 O at 1.90–2.23 Å
Li ×4; neighbours 4 O at 1.94–2.38 Å
Li ×4; neighbours 5 O at 1.99–2.08 Å
V ×4; neighbours 6 O at 2.11–2.22 Å
P ×4; neighbours 4 O at 1.52–1.55 Å
C ×4; neighbours 3 O at 1.27–1.30 Å
O ×4; neighbours 1 C at 1.29 Å, 1 Li at 1.90 Å, 1 V at 2.17 Å
O ×4; neighbours 1 C at 1.30 Å, 2 Li at 1.97–2.38 Å, 1 V at 2.15 Å
O ×4; neighbours 1 C at 1.27 Å, 1 Li at 2.05 Å, 1 V at 2.19 Å
O ×4; neighbours 1 P at 1.52 Å, 3 Li at 1.94–2.06 Å
O ×4; neighbours 1 P at 1.54 Å, 2 Li at 2.08–2.23 Å, 1 V at 2.11 Å
O ×4; neighbours 1 P at 1.53 Å, 2 Li at 2.03 Å, 1 V at 2.11 Å
O ×4; neighbours 1 P at 1.55 Å, 2 Li at 1.99–2.04 Å, 1 V at 2.22 Å
Volume 127.9 Å³ per formula unit, formation energy -2.307 eV/atom

### Nd3Ag4Sn4
Space group Immm (No. 71), 22 atoms in the conventional cell
Cell: a = 4.606 Å, b = 7.307 Å, c = 15.293 Å
Nd ×2; neighbours 6 Sn at 3.21–3.30 Å, 8 Ag at 3.75 Å, 6 Nd at 4.15–4.61 Å
Nd ×4; neighbours 6 Ag at 3.27–3.38 Å, 8 Sn at 3.30–3.89 Å, 5 Nd at 3.95–4.61 Å
Ag ×8; neighbours 4 Sn at 2.73–2.84 Å, 3 Ag at 2.84–3.46 Å, 5 Nd at 3.27–3.75 Å
Sn ×4; neighbours 6 Ag at 2.79–2.84 Å, 5 Nd at 3.30–3.89 Å
Sn ×4; neighbours 2 Ag at 2.73 Å, 1 Sn at 2.83 Å, 6 Nd at 3.21–3.35 Å
Volume 257.4 Å³ per formula unit, formation energy -0.653 eV/atom

---

# Crystal structures (±1.2 kcal/mol per atom)

### Ba2CdGa
Space group Amm2 (No. 38), 8 atoms in the conventional cell
Cell: a = 4.019 Å, b = 8.538 Å, c = 7.937 Å
Ba ×4 at 0.0000 0.2769 0.1267; neighbours 4 Cd at 3.48–3.65 Å, 4 Ga at 3.51–3.62 Å, 6 Ba at 3.81–4.73 Å
Cd ×2 at 0.5000 0.5000 0.8261; neighbours 1 Ga at 3.23 Å, 8 Ba at 3.48–3.65 Å
Ga ×2 at 0.5000 0.5000 0.4197; neighbours 1 Cd at 3.23 Å, 8 Ba at 3.51–3.62 Å
Volume 136.2 Å³ per formula unit, formation energy -30 kcal/mol

### MnP4N2O12
Space group P2_1/c (No. 14), 76 atoms in the conventional cell
Cell: a = 8.040 Å, b = 12.492 Å, c = 12.491 Å, β = 120.25 °
Mn ×4 at 0.2561 0.3729 0.5203; neighbours 6 O at 1.88–2.14 Å
P ×4 at 0.5736 0.1010 0.9145; neighbours 4 O at 1.47–1.60 Å
P ×4 at 0.5809 0.1983 0.7028; neighbours 4 O at 1.44–1.65 Å
P ×4 at 0.9581 0.3141 0.8401; neighbours 4 O at 1.47–1.60 Å
P ×4 at 0.9515 0.4181 0.6255; neighbours 4 O at 1.47–1.61 Å
N ×4 at 0.8956 0.1361 0.5155; neighbours 1 O at 1.35 Å
N ×4 at 0.4304 0.3776 0.8803
O ×4 at 0.5430 0.0971 0.6390; neighbours 1 P at 1.44 Å
O ×4 at 0.4671 0.2978 0.6459; neighbours 1 P at 1.49 Å, 1 Mn at 1.88 Å
O ×4 at 0.8043 0.2354 0.7508; neighbours 2 P at 1.53–1.65 Å
O ×4 at 0.5964 0.1919 0.8359; neighbours 2 P at 1.57–1.61 Å
O ×4 at 0.1365 0.2604 0.9307; neighbours 1 P at 1.47 Å, 1 Mn at 1.97 Å
O ×4 at 0.8682 0.3880 0.9027; neighbours 1 N at 1.35 Å, 1 P at 1.60 Å
O ×4 at 0.9893 0.4010 0.7635; neighbours 2 P at 1.55–1.61 Å
O ×4 at 0.0883 0.3534 0.6078; neighbours 1 P at 1.47 Å, 1 Mn at 2.14 Å
O ×4 at 0.9448 0.5367 0.6046; neighbours 1 P at 1.50 Å, 1 Mn at 1.94 Å
O ×4 at 0.7412 0.3688 0.5508; neighbours 2 P at 1.59 Å
O ×4 at 0.3880 0.1092 0.9103; neighbours 1 P at 1.47 Å, 1 Mn at 2.13 Å
O ×4 at 0.6278 0.9962 0.8816; neighbours 1 P at 1.50 Å, 1 Mn at 1.90 Å
Volume 271.0 Å³ per formula unit, formation energy -678 kcal/mol